## Relaxed crystal structure (calculated, machine-learned potential, ±0.7 kcal/mol per atom)

### Na5GdO4
Space group Pbca (No. 61), 80 atoms in the conventional cell
Cell: a = 10.775 Å, b = 10.875 Å, c = 10.862 Å
Na ×8 at 0.6692 0.3808 0.8909
Na ×8 at 0.3599 0.1020 0.8930
Na ×8 at 0.0990 0.3391 0.8838
Na ×8 at 0.8958 0.1454 0.8671
Na ×8 at 0.6266 0.1221 0.8522
Gd ×8 at 0.3820 0.3841 0.8548
O ×8 at 0.2572 0.4598 0.9939
O ×8 at 0.4970 0.2615 0.9610
O ×8 at 0.5160 0.4921 0.7479
O ×8 at 0.2636 0.2560 0.7561
Volume 159.1 Å³ per formula unit, formation energy -464 kcal/mol